## Relaxed crystal structure (computed, machine-learned potential, ±5 kJ/mol per atom)

### KCuC2N2
Space group P2_1/c (No. 14), 24 atoms in the conventional cell
Cell: a = 7.525 Å, b = 7.717 Å, c = 7.330 Å, β = 102.72 °
K ×4 at 0.6942 0.5675 0.8114
Cu ×4 at 0.8829 0.1156 0.9035
C ×4 at 0.9343 0.9194 0.7650
C ×4 at 0.6653 0.3019 0.4701
N ×4 at 0.4703 0.7527 0.4996
N ×4 at 0.9640 0.8140 0.6607
Volume 103.8 Å³ per formula unit, formation energy -76 kJ/mol